## Lowest-energy products of mixtures of solids, 0 K (calculated)

Ag2S + Zn ⟶ 2 Ag + ZnS   -172 ± 13 kJ/mol
In2Se3 + Tb2Se3: no products of lower energy found

SrI2 + Mn: no products of lower energy found
IrTe2 + Pr2Te3: no products of lower energy found
B2O3 + Tl: no products of lower energy found
KBr + Lu: no products of lower energy found
Rh2S3 + Os: no products of lower energy found
Nd2O3 + Sc2O3 = 2 NdScO3   -40 ± 16 kJ/mol

GdBr3 + HfBr4: no products of lower energy found

2 ReF7 + Pd = PdF2 + 2 ReF6
Formation energies (kcal/mol): ReF7 -355.4; Pd 0.0; PdF2 -86.2; ReF6 -331.9.
ΔE = 1×(-86.2) + 2×(-331.9) − 2×(-355.4) − 1×(0.0) ≈ -39 ± 8 kcal/mol

MoF6 + ReF7: no products of lower energy found

BBr3 + LuBr3: no products of lower energy found

RbCl + Sm: no products of lower energy found
Np2Se5 + Al2Se3: no products of lower energy found
HfBr4 + LuBr3: no products of lower energy found
4 RhBr3 + 3 Th -> 4 Rh + 3 ThBr4   -487 ± 9 kcal/mol
SnSe2 + Cr2Se3: no products of lower energy found
8 CrCl3 + 6 Ti -> 5 Cr + 3 CrCl2 + 6 TiCl3   -267 ± 17 kcal/mol
MnF2 + SnF2: no products of lower energy found
Ge3N4 + DyN: no products of lower energy found